Relaxed crystal structure (computed, ±3 kJ/mol per atom)

NaGaZrP2SO12
Space group Cc (No. 9), 72 atoms in the conventional cell
Cell: a = 14.915 Å, b = 8.615 Å, c = 9.001 Å, β = 125.02 °
Na ×4 at 0.2579 0.2701 0.4883; neighbours 6 O at 2.31–2.82 Å
Zr ×4 at 0.3915 0.2508 0.9287; neighbours 6 O at 2.01–2.08 Å
Ga ×4 at 0.5991 0.7682 0.0620; neighbours 6 O at 1.87–2.15 Å
P ×4 at 0.0077 0.4575 0.2558; neighbours 4 O at 1.51–1.54 Å
P ×4 at 0.8522 0.8815 0.2506; neighbours 4 O at 1.52–1.54 Å
S ×4 at 0.6413 0.4098 0.2541; neighbours 4 O at 1.45–1.48 Å
O ×4 at 0.9431 0.5626 0.0891; neighbours 1 P at 1.53 Å, 1 Zr at 2.01 Å
O ×4 at 0.0442 0.8524 0.0825; neighbours 1 S at 1.47 Å, 1 Zr at 2.06 Å
O ×4 at 0.8509 0.8556 0.0813; neighbours 1 P at 1.53 Å, 1 Zr at 2.01 Å
O ×4 at 0.0738 0.4494 0.9295; neighbours 1 P at 1.51 Å, 1 Ga at 1.87 Å
O ×4 at 0.9575 0.1765 0.9213; neighbours 1 P at 1.52 Å, 1 Ga at 1.90 Å
O ×4 at 0.1425 0.1367 0.9098; neighbours 1 S at 1.45 Å, 1 Ga at 2.14 Å
O ×4 at 0.9236 0.6466 0.7557; neighbours 1 P at 1.54 Å, 1 Zr at 2.08 Å, 1 Na at 2.49 Å
O ×4 at 0.3407 0.4413 0.7602; neighbours 1 P at 1.54 Å, 1 Zr at 2.06 Å, 1 Na at 2.49 Å
O ×4 at 0.2338 0.1606 0.7589; neighbours 1 S at 1.48 Å, 1 Zr at 2.08 Å, 1 Na at 2.82 Å
O ×4 at 0.0871 0.3573 0.2437; neighbours 1 P at 1.52 Å, 1 Ga at 1.91 Å, 1 Na at 2.34 Å
O ×4 at 0.6476 0.5774 0.2476; neighbours 1 S at 1.45 Å, 1 Ga at 2.15 Å, 1 Na at 2.46 Å
O ×4 at 0.7555 0.7993 0.2307; neighbours 1 P at 1.52 Å, 1 Ga at 1.94 Å, 1 Na at 2.31 Å
Volume 236.8 Å³ per formula unit, formation energy -4390 kJ/mol